Relaxed crystal structure (computed, from a machine-learned potential, ±1.2 kcal/mol per atom)

Hf4Ni3As8
Space group P-4m2 (No. 115), 15 atoms in the conventional cell
Cell: a = 3.789 Å, c = 17.247 Å
Hf ×2 at 0.5000 0.0000 0.1221; neighbours 9 As at 2.81–3.35 Å, 2 Ni at 2.83 Å, 4 Hf at 3.79 Å
Hf ×2 at 0.5000 0.0000 0.6335; neighbours 8 As at 2.81–2.84 Å, 4 Ni at 2.98 Å, 4 Hf at 3.79 Å
Ni ×1 at 0.0000 0.0000 0.5000; neighbours 4 As at 2.39 Å, 4 Ni at 2.68 Å, 4 Hf at 2.98 Å
Ni ×1 at 0.5000 0.5000 0.0000; neighbours 4 As at 2.27 Å, 4 Hf at 2.83 Å
Ni ×1 at 0.5000 0.5000 0.5000; neighbours 4 As at 2.39 Å, 4 Ni at 2.68 Å, 4 Hf at 2.98 Å
As ×2 at 0.5000 0.0000 0.9277; neighbours 2 Ni at 2.27 Å, 5 Hf at 2.81–3.35 Å
As ×2 at 0.5000 0.0000 0.4157; neighbours 4 Ni at 2.39 Å, 4 Hf at 2.81 Å
As ×2 at 0.0000 0.0000 0.7558; neighbours 4 As at 2.68 Å, 4 Hf at 2.83 Å
As ×2 at 0.5000 0.5000 0.7559; neighbours 4 As at 2.68 Å, 4 Hf at 2.83 Å
Volume 247.6 Å³ per formula unit, formation energy -277 kcal/mol